Relaxed crystal structures (calculated, machine-learned potential, ±0.05 eV per atom)

NaAuCd2
Space group Fm-3m (No. 225), 16 atoms in the conventional cell
Cell: a = 6.749 Å
Na ×4 at 0.5000 0.0000 0.5000; neighbours 8 Cd at 2.92 Å, 6 Au at 3.37 Å
Cd ×8 at 0.7500 0.7500 0.7500; neighbours 4 Au at 2.92 Å, 4 Na at 2.92 Å, 6 Cd at 3.37 Å
Au ×4 at 0.0000 0.5000 0.0000; neighbours 8 Cd at 2.92 Å, 6 Na at 3.37 Å
Volume 76.9 Å³ per formula unit, formation energy −0.69 eV per formula unit

Sr9InP7O28
Space group Cc (No. 9), 180 atoms in the conventional cell
Cell: a = 14.470 Å, b = 10.652 Å, c = 17.947 Å, β = 112.54 °
Sr ×4 at 0.7316 0.2267 0.7476; neighbours 9 O at 2.53–3.11 Å
Sr ×4 at 0.7640 0.7357 0.7475; neighbours 9 O at 2.53–3.04 Å
Sr ×4 at 0.4450 0.7163 0.1400; neighbours 9 O at 2.53–3.06 Å
Sr ×4 at 0.0571 0.2113 0.3590; neighbours 9 O at 2.51–3.01 Å
Sr ×4 at 0.7866 0.5003 0.5884; neighbours 9 O at 2.53–2.85 Å
Sr ×4 at 0.2183 0.5066 0.9143; neighbours 9 O at 2.53–2.82 Å
Sr ×4 at 0.9413 0.2178 0.6338; neighbours 8 O at 2.42–2.65 Å
Sr ×4 at 0.0567 0.2268 0.8614; neighbours 8 O at 2.53–2.65 Å
Sr ×4 at 0.4911 0.9985 0.4753; neighbours 9 O at 2.50–3.15 Å
In ×4 at 0.5015 0.4974 0.4994; neighbours 6 O at 2.13–2.15 Å
P ×4 at 0.6111 0.4944 0.2061; neighbours 4 O at 1.52–1.57 Å
P ×4 at 0.8908 0.9921 0.2928; neighbours 4 O at 1.52–1.57 Å
P ×4 at 0.6535 0.7594 0.0566; neighbours 4 O at 1.52–1.57 Å
P ×4 at 0.8452 0.2551 0.4406; neighbours 4 O at 1.53–1.57 Å
P ×4 at 0.1493 0.2603 0.5512; neighbours 4 O at 1.52–1.58 Å
P ×4 at 0.8508 0.2637 0.9479; neighbours 4 O at 1.52–1.57 Å
P ×4 at 0.4981 0.9725 0.2579; neighbours 4 O at 1.53 Å
O ×4 at 0.4116 0.2037 0.3976; neighbours 1 P at 1.52 Å, 3 Sr at 2.53–3.03 Å
O ×4 at 0.5886 0.2067 0.1011; neighbours 1 P at 1.52 Å, 3 Sr at 2.55–3.07 Å
O ×4 at 0.9081 0.7088 0.8920; neighbours 1 P at 1.53 Å, 3 Sr at 2.59–2.68 Å
O ×4 at 0.5896 0.2090 0.6046; neighbours 1 P at 1.52 Å, 3 Sr at 2.54–3.15 Å
O ×4 at 0.0250 0.4662 0.8416; neighbours 1 P at 1.54 Å, 3 Sr at 2.59–2.65 Å
O ×4 at 0.9692 0.4264 0.6924; neighbours 1 P at 1.53 Å, 2 Sr at 2.42–2.70 Å
O ×4 at 0.2374 0.2697 0.8825; neighbours 1 P at 1.53 Å, 3 Sr at 2.54–2.63 Å
O ×4 at 0.7614 0.2641 0.6149; neighbours 1 P at 1.53 Å, 3 Sr at 2.54–2.61 Å
O ×4 at 0.3688 0.8636 0.0136; neighbours 1 P at 1.53 Å, 3 Sr at 2.56–2.63 Å
O ×4 at 0.6320 0.8566 0.4837; neighbours 1 P at 1.53 Å, 3 Sr at 2.50–2.59 Å
O ×4 at 0.8557 0.3570 0.5032; neighbours 1 P at 1.53 Å, 3 Sr at 2.61–2.67 Å
O ×4 at 0.1439 0.3610 0.9940; neighbours 1 P at 1.53 Å, 3 Sr at 2.58–2.65 Å
O ×4 at 0.0899 0.6084 0.7657; neighbours 1 P at 1.54 Å, 4 Sr at 2.53–3.06 Å
O ×4 at 0.9102 0.6210 0.7345; neighbours 1 P at 1.54 Å, 4 Sr at 2.53–3.01 Å
O ×4 at 0.5189 0.4985 0.1231; neighbours 1 P at 1.57 Å, 1 In at 2.14 Å, 2 Sr at 2.60–2.62 Å
O ×4 at 0.9834 0.9946 0.3754; neighbours 1 P at 1.57 Å, 1 In at 2.14 Å, 2 Sr at 2.61–2.64 Å
O ×4 at 0.1155 0.1300 0.5075; neighbours 1 P at 1.58 Å, 1 In at 2.13 Å, 2 Sr at 2.62–2.72 Å
O ×4 at 0.8859 0.1345 0.9921; neighbours 1 P at 1.57 Å, 1 In at 2.15 Å, 2 Sr at 2.61–2.66 Å
O ×4 at 0.6032 0.3870 0.7510; neighbours 1 P at 1.53 Å, 3 Sr at 2.51–2.63 Å
O ×4 at 0.3993 0.3909 0.7470; neighbours 1 P at 1.52 Å, 3 Sr at 2.53–2.63 Å
O ×4 at 0.7411 0.7529 0.3933; neighbours 1 P at 1.52 Å, 3 Sr at 2.53–2.63 Å
O ×4 at 0.7598 0.2549 0.1049; neighbours 1 P at 1.53 Å, 3 Sr at 2.54–2.67 Å
O ×4 at 0.2936 0.5052 0.8070; neighbours 1 P at 1.52 Å, 3 Sr at 2.55–3.04 Å
O ×4 at 0.7087 0.5062 0.6925; neighbours 1 P at 1.52 Å, 3 Sr at 2.53–3.11 Å
O ×4 at 0.6169 0.6337 0.0082; neighbours 1 P at 1.57 Å, 1 In at 2.13 Å, 2 Sr at 2.63–2.73 Å
O ×4 at 0.8840 0.1292 0.4876; neighbours 1 P at 1.57 Å, 1 In at 2.15 Å, 2 Sr at 2.61–2.67 Å
O ×4 at 0.6014 0.3731 0.2481; neighbours 1 P at 1.53 Å, 3 Sr at 2.59–2.63 Å
O ×4 at 0.3983 0.3695 0.2511; neighbours 1 P at 1.53 Å, 3 Sr at 2.59 Å
Volume 638.7 Å³ per formula unit, formation energy −143.26 eV per formula unit

Na2Al2Ta6Si7S5O48
Space group P1 (No. 1), 210 atoms in the conventional cell
Cell: a = 8.663 Å, b = 14.981 Å, c = 22.100 Å, α = 90.00 °, β = 90.02 °, γ = 90.02 °
Na: neighbours 5 to 6 O at 2.27–3.04 Å
Ta: neighbours 6 O at 1.82–2.24 Å
Al: neighbours 5 to 6 O at 1.74–2.33 Å
Si: neighbours 4 O at 1.56–1.67 Å
S: neighbours 4 O at 1.44–1.52 Å
O: neighbours 0 to 1 Si at 1.56–1.67 Å, 0 to 1 Al at 1.74–2.33 Å, 0 to 2 Na at 2.27–3.04 Å, 0 to 1 Ta at 1.82–2.24 Å, 0 to 1 S at 1.44–1.52 Å
Volume 956.1 Å³ per formula unit, formation energy −183.65 eV per formula unit

KH6F12
Space group P1 (No. 1), 38 atoms in the conventional cell
Cell: a = 6.861 Å, b = 8.047 Å, c = 11.180 Å, α = 94.23 °, β = 96.97 °, γ = 114.31 °
K ×1 at 0.8371 0.0507 0.8880; neighbours 10 F at 2.57–3.38 Å
K ×1 at 0.3211 0.8483 0.4169; neighbours 8 F at 2.58–3.12 Å
H ×1 at 0.9555 0.0974 0.1914; neighbours 1 F at 0.94 Å
H ×1 at 0.1424 0.9730 0.7381; neighbours 1 F at 0.97 Å
H ×1 at 0.4791 0.9449 0.0957; neighbours 1 F at 0.99 Å
H ×1 at 0.6965 0.0474 0.2668; neighbours 1 F at 0.97 Å
H ×1 at 0.3471 0.0983 0.9763; neighbours 1 F at 0.94 Å
H ×1 at 0.3785 0.8882 0.7051; neighbours 1 F at 0.95 Å
H ×1 at 0.7940 0.6509 0.2638; neighbours 1 F at 0.94 Å
H ×1 at 0.8364 0.8967 0.4564; neighbours 1 F at 0.94 Å
H ×1 at 0.2915 0.2946 0.7430; neighbours 1 F at 0.97 Å
H ×1 at 0.0931 0.0721 0.5816; neighbours 1 F at 0.99 Å
H ×1 at 0.5388 0.7336 0.2019; neighbours 1 F at 0.97 Å
H ×1 at 0.6077 0.3481 0.8247; neighbours 1 F at 0.94 Å
F ×1 at 0.2755 0.4525 0.3384; neighbours 1 K at 3.12 Å
F ×1 at 0.1681 0.8653 0.7532; neighbours 1 H at 0.97 Å
F ×1 at 0.4838 0.9847 0.0144; neighbours 1 H at 0.99 Å, 1 K at 2.83 Å
F ×1 at 0.8386 0.1467 0.2957; neighbours 1 H at 0.97 Å
F ×1 at 0.2690 0.1619 0.9442; neighbours 1 H at 0.94 Å, 1 K at 2.69 Å
F ×1 at 0.4021 0.6830 0.8781; neighbours 1 K at 3.21 Å
F ×1 at 0.9308 0.6633 0.3018; neighbours 1 H at 0.94 Å, 1 K at 2.58 Å
F ×1 at 0.6858 0.8227 0.4400; neighbours 1 H at 0.94 Å, 1 K at 2.58 Å
F ×1 at 0.4253 0.4055 0.7633; neighbours 1 H at 0.97 Å
F ×1 at 0.0857 0.0192 0.4971; neighbours 1 H at 0.99 Å, 1 K at 2.70 Å
F ×1 at 0.5688 0.6265 0.1956; neighbours 1 H at 0.97 Å
F ×1 at 0.7108 0.3052 0.8532; neighbours 1 H at 0.94 Å, 1 K at 2.57 Å
F ×1 at 0.9863 0.0428 0.1234; neighbours 1 H at 0.94 Å, 1 K at 2.72 Å
F ×1 at 0.1010 0.1214 0.7010; neighbours 1 K at 2.87 Å
F ×1 at 0.0594 0.5096 0.1010
F ×1 at 0.4948 0.8968 0.2115; neighbours 1 K at 2.69 Å
F ×1 at 0.9267 0.7218 0.9195; neighbours 1 K at 2.99 Å
F ×1 at 0.5032 0.9156 0.6681; neighbours 1 H at 0.95 Å, 2 K at 2.85–2.94 Å
F ×1 at 0.7826 0.6605 0.0033; neighbours 1 K at 3.38 Å
F ×1 at 0.5858 0.2678 0.4383; neighbours 1 K at 3.08 Å
F ×1 at 0.1544 0.4098 0.0404; neighbours 1 K at 3.03 Å
F ×1 at 0.0284 0.5289 0.5158; neighbours 1 K at 2.93 Å
F ×1 at 0.1741 0.5080 0.6071
F ×1 at 0.5401 0.3361 0.5460
Volume 276.6 Å³ per formula unit, formation energy −25.66 eV per formula unit

CrN2
Space group P1 (No. 1), 84 atoms in the conventional cell
Cell: a = 5.091 Å, b = 12.385 Å, c = 22.133 Å, α = 104.41 °, β = 92.38 °, γ = 101.60 °
Cr: neighbours 4 to 7 N at 1.55–2.50 Å, 0 to 1 Cr at 2.55–2.61 Å
N: neighbours 1 to 4 Cr at 1.55–2.50 Å, 0 to 1 N at 1.17–1.20 Å
Volume 47.1 Å³ per formula unit, formation energy 1.34 eV per formula unit

Cs3HgBr5
Space group Pnma (No. 62), 36 atoms in the conventional cell
Cell: a = 9.159 Å, b = 11.091 Å, c = 13.834 Å
Cs ×4 at 0.4228 0.2500 0.0506; neighbours 8 Br at 3.45–3.69 Å
Cs ×8 at 0.4178 0.0180 0.3317; neighbours 9 Br at 3.55–4.05 Å
Hg ×4 at 0.3030 0.2500 0.6130; neighbours 4 Br at 2.58–2.65 Å
Br ×4 at 0.1740 0.2500 0.2605; neighbours 6 Cs at 3.48–3.71 Å
Br ×8 at 0.1872 0.0470 0.5647; neighbours 1 Hg at 2.58 Å, 5 Cs at 3.45–3.96 Å
Br ×4 at 0.0444 0.2500 0.9922; neighbours 1 Hg at 2.65 Å, 5 Cs at 3.56–3.73 Å
Br ×4 at 0.3777 0.2500 0.7935; neighbours 1 Hg at 2.59 Å, 5 Cs at 3.58–4.05 Å
Volume 351.3 Å³ per formula unit, formation energy −14.42 eV per formula unit

* * *

Relaxed crystal structure (±0.03 eV per atom)

Li2Ni3P4O14
Space group P2_1 (No. 4), 46 atoms in the conventional cell
Cell: a = 6.793 Å, b = 6.967 Å, c = 10.946 Å, β = 94.82 °
Li ×2 at 0.3973 0.6113 0.8818; neighbours 3 O at 1.90–2.02 Å
Li ×2 at 0.9905 0.7776 0.5703; neighbours 4 O at 1.95–2.13 Å
Ni ×2 at 0.2173 0.0123 0.9129; neighbours 5 O at 1.94–2.34 Å
Ni ×2 at 0.7720 0.4001 0.7153; neighbours 4 O at 1.98–2.04 Å
Ni ×2 at 0.4481 0.9128 0.6168; neighbours 5 O at 1.95–2.15 Å
P ×2 at 0.9411 0.7000 0.8563; neighbours 4 O at 1.51–1.63 Å
P ×2 at 0.6316 0.9813 0.8424; neighbours 4 O at 1.51–1.61 Å
P ×2 at 0.1515 0.2393 0.7156; neighbours 4 O at 1.51–1.61 Å
P ×2 at 0.3647 0.4962 0.5735; neighbours 4 O at 1.50–1.60 Å
O ×2 at 0.8185 0.5474 0.9141; neighbours 1 P at 1.52 Å, 1 Ni at 1.94 Å
O ×2 at 0.1531 0.7298 0.9077; neighbours 1 P at 1.52 Å, 1 Li at 1.90 Å, 1 Ni at 2.02 Å
O ×2 at 0.8519 0.9104 0.8857; neighbours 2 P at 1.61–1.63 Å
O ×2 at 0.5196 0.0335 0.9525; neighbours 1 P at 1.52 Å, 1 Li at 1.93 Å, 1 Ni at 2.07 Å
O ×2 at 0.6493 0.1431 0.7516; neighbours 1 P at 1.51 Å, 1 Ni at 2.03 Å
O ×2 at 0.9194 0.6555 0.7207; neighbours 1 P at 1.51 Å, 1 Li at 1.95 Å, 1 Ni at 2.04 Å
O ×2 at 0.1090 0.2637 0.8481; neighbours 1 P at 1.51 Å, 1 Ni at 2.01 Å
O ×2 at 0.5336 0.8053 0.7806; neighbours 1 P at 1.53 Å, 1 Ni at 1.98 Å, 1 Li at 2.02 Å
O ×2 at 0.3253 0.3920 0.6999; neighbours 2 P at 1.60 Å
O ×2 at 0.5901 0.4939 0.5733; neighbours 1 P at 1.53 Å, 2 Ni at 2.01–2.15 Å
O ×2 at 0.9833 0.2909 0.6222; neighbours 1 P at 1.51 Å, 1 Ni at 1.98 Å, 1 Li at 2.13 Å
O ×2 at 0.2755 0.6927 0.5788; neighbours 1 P at 1.50 Å, 1 Ni at 1.95 Å, 1 Li at 2.02 Å
O ×2 at 0.2276 0.0360 0.7000; neighbours 1 P at 1.52 Å, 2 Ni at 2.01–2.34 Å
O ×2 at 0.2848 0.3786 0.4647; neighbours 1 P at 1.51 Å, 1 Li at 2.01 Å, 1 Ni at 2.10 Å
Volume 258.1 Å³ per formula unit, formation energy -50.34 eV per formula unit